Relaxed crystal structure (computed, machine-learned potential, ±3 kJ/mol per atom)

### Na4MgCr2O8
Space group C2/m (No. 12), 30 atoms in the conventional cell
Cell: a = 9.057 Å, b = 6.018 Å, c = 7.513 Å, β = 91.97 °
Na ×4 at 0.2095 0.0000 0.2338; neighbours 6 O at 2.21–2.91 Å
Na ×2 at 0.5000 0.0000 0.0000; neighbours 6 O at 2.24–2.73 Å
Na ×2 at 0.5000 0.0000 0.5000; neighbours 6 O at 2.40 Å
Mg ×2 at 0.5000 0.5000 0.5000; neighbours 6 O at 2.12–2.19 Å
Cr ×4 at 0.8370 0.0000 0.2442; neighbours 4 O at 1.64–1.76 Å
O ×4 at 0.2397 0.0000 0.5545; neighbours 1 Cr at 1.69 Å, 1 Mg at 2.19 Å, 2 Na at 2.41 Å
O ×4 at 0.7446 0.0000 0.0525; neighbours 1 Cr at 1.64 Å, 2 Na at 2.21–2.24 Å
O ×8 at 0.4675 0.7145 0.2784; neighbours 1 Cr at 1.76 Å, 1 Mg at 2.12 Å, 4 Na at 2.40–2.91 Å
Volume 204.6 Å³ per formula unit, formation energy -2773 kJ/mol

* * *

Relaxed crystal structures (±0.05 eV per atom)

### Tl2NiH12S2O14
Space group P2_1/c (No. 14), 62 atoms in the conventional cell
Cell: a = 6.167 Å, b = 12.249 Å, c = 9.093 Å, β = 106.10 °
Tl ×4; neighbours 7 O at 2.76–3.12 Å
Ni ×2; neighbours 6 O at 2.02–2.07 Å
H ×4; neighbours 1 O at 0.98 Å
H ×4; neighbours 1 O at 0.98 Å
H ×4; neighbours 1 O at 0.98 Å
H ×4; neighbours 1 O at 0.98 Å
H ×4; neighbours 1 O at 0.98 Å
H ×4; neighbours 1 O at 0.98 Å
S ×4; neighbours 4 O at 1.47 Å
O ×4; neighbours 1 S at 1.48 Å, 2 Tl at 2.91–3.02 Å
O ×4; neighbours 1 S at 1.47 Å, 2 Tl at 3.10–3.12 Å
O ×4; neighbours 1 S at 1.48 Å, 1 Tl at 2.76 Å
O ×4; neighbours 1 S at 1.48 Å, 1 Tl at 2.88 Å
O ×4; neighbours 2 H at 0.98 Å, 1 Ni at 2.06 Å
O ×4; neighbours 2 H at 0.98 Å, 1 Ni at 2.07 Å, 1 Tl at 3.10 Å
O ×4; neighbours 2 H at 0.98 Å, 1 Ni at 2.02 Å
Volume 330.0 Å³ per formula unit, formation energy -39.75 eV per formula unit

### Ti5AgSn3
Space group P6_3/mcm (No. 193), 18 atoms in the conventional cell
Cell: a = 8.224 Å, c = 5.606 Å
Ti ×6; neighbours 5 Sn at 2.76–2.88 Å, 2 Ag at 2.78 Å, 8 Ti at 3.25–3.69 Å
Ti ×4; neighbours 8 Ti at 2.80–3.25 Å, 6 Sn at 2.95 Å
Ag ×2; neighbours 6 Ti at 2.78 Å, 2 Ag at 2.80 Å, 6 Sn at 3.37 Å
Sn ×6; neighbours 9 Ti at 2.76–2.95 Å, 2 Ag at 3.37 Å
Volume 164.2 Å³ per formula unit, formation energy -3.43 eV per formula unit

### MgPb2MnWO6
Space group P1 (No. 1), 11 atoms in the conventional cell
Cell: a = 5.773 Å, b = 5.822 Å, c = 5.845 Å, α = 114.29 °, β = 119.34 °, γ = 90.12 °
Mg ×1; neighbours 5 O at 2.02–2.14 Å
Mn ×1; neighbours 5 O at 2.03–2.25 Å
Pb ×1; neighbours 7 O at 2.53–2.97 Å
Pb ×1; neighbours 7 O at 2.53–2.96 Å
W ×1; neighbours 6 O at 1.90–1.97 Å
O ×1; neighbours 1 W at 1.95 Å, 1 Mg at 2.09 Å, 1 Mn at 2.25 Å, 2 Pb at 2.55–2.88 Å
O ×1; neighbours 1 W at 1.90 Å, 1 Mn at 2.03 Å, 3 Pb at 2.75–2.97 Å
O ×1; neighbours 1 W at 1.96 Å, 1 Mn at 2.14 Å, 1 Mg at 2.14 Å, 2 Pb at 2.54–2.96 Å
O ×1; neighbours 1 W at 1.97 Å, 1 Mn at 2.13 Å, 1 Mg at 2.14 Å, 2 Pb at 2.53–2.95 Å
O ×1; neighbours 1 W at 1.91 Å, 1 Mg at 2.02 Å, 3 Pb at 2.83–2.91 Å
O ×1; neighbours 1 W at 1.97 Å, 1 Mg at 2.08 Å, 1 Mn at 2.24 Å, 2 Pb at 2.53–2.87 Å
Volume 150.9 Å³ per formula unit, formation energy -19.29 eV per formula unit

### Na9Mg4Nb2P9O36
Space group P1 (No. 1), 360 atoms in the conventional cell
Cell: a = 8.828 Å, b = 21.622 Å, c = 23.253 Å, α = 90.14 °, β = 100.92 °, γ = 90.05 °
Na: neighbours 6 to 9 O at 2.21–3.04 Å
Mg: neighbours 6 O at 1.92–2.30 Å
Nb: neighbours 6 O at 1.85–2.08 Å
P: neighbours 4 O at 1.48–1.63 Å
O: neighbours 1 P at 1.48–1.63 Å, 0 to 1 Mg at 1.92–2.30 Å, 0 to 3 Na at 2.21–3.04 Å, 0 to 1 Nb at 1.85–2.08 Å
Volume 726.4 Å³ per formula unit, formation energy -162.89 eV per formula unit

### Ba2MgCoMoO6
Space group P1 (No. 1), 11 atoms in the conventional cell
Cell: a = 5.622 Å, b = 5.701 Å, c = 5.827 Å, α = 68.33 °, β = 61.18 °, γ = 88.80 °
Ba ×1; neighbours 10 O at 2.62–3.49 Å
Ba ×1; neighbours 10 O at 2.58–3.49 Å
Mg ×1; neighbours 5 O at 1.96–2.11 Å
Co ×1; neighbours 5 O at 1.96–2.22 Å
Mo ×1; neighbours 6 O at 1.98–2.10 Å
O ×1; neighbours 1 Mg at 1.96 Å, 1 Mo at 1.98 Å, 3 Ba at 2.62–2.89 Å
O ×1; neighbours 1 Co at 2.03 Å, 1 Mo at 2.07 Å, 1 Mg at 2.11 Å, 3 Ba at 2.76–2.96 Å
O ×1; neighbours 1 Mg at 2.04 Å, 1 Co at 2.07 Å, 1 Mo at 2.09 Å, 4 Ba at 2.75–3.49 Å
O ×1; neighbours 1 Mo at 2.02 Å, 1 Mg at 2.03 Å, 1 Co at 2.22 Å, 3 Ba at 2.74–2.97 Å
O ×1; neighbours 1 Co at 2.06 Å, 1 Mg at 2.08 Å, 1 Mo at 2.10 Å, 4 Ba at 2.73–3.49 Å
O ×1; neighbours 1 Co at 1.96 Å, 1 Mo at 1.98 Å, 3 Ba at 2.58–2.87 Å
Volume 149.2 Å³ per formula unit, formation energy -26.10 eV per formula unit

### Mo2N
Space group R-3m (No. 166), 9 atoms in the conventional cell
Cell: a = 2.881 Å, c = 14.841 Å
Mo ×6; neighbours 3 N at 2.14 Å, 9 Mo at 2.81–2.88 Å
N ×3; neighbours 6 Mo at 2.14 Å
Volume 35.6 Å³ per formula unit, formation energy -0.77 eV per formula unit

### CaNi5
Space group P6/mmm (No. 191), 6 atoms in the conventional cell
Cell: a = 4.910 Å, c = 3.918 Å
Ca ×1; neighbours 18 Ni at 2.83–3.14 Å, 2 Ca at 3.92 Å
Ni ×3; neighbours 8 Ni at 2.42–2.46 Å, 4 Ca at 3.14 Å
Ni ×2; neighbours 9 Ni at 2.42–2.83 Å, 3 Ca at 2.83 Å
Volume 81.8 Å³ per formula unit, formation energy -0.38 eV per formula unit
Same arrangement of atoms: HoNi5, SrCu5, SrAu5, BaAu5

### Li7Zr3NbTe4O24
Space group P1 (No. 1), 78 atoms in the conventional cell
Cell: a = 5.129 Å, b = 5.441 Å, c = 33.838 Å, α = 87.90 °, β = 89.98 °, γ = 61.92 °
Li: neighbours 6 O at 1.92–2.44 Å
Zr: neighbours 6 O at 1.99–2.14 Å
Nb: neighbours 6 O at 1.88–2.09 Å
Te: neighbours 6 O at 1.87–1.97 Å
O: neighbours 1 Te at 1.87–1.97 Å, 1 to 2 Li at 1.92–2.44 Å, 0 to 1 Zr at 1.99–2.14 Å, 0 to 1 Nb at 1.88–2.09 Å
Volume 416.2 Å³ per formula unit, formation energy -89.11 eV per formula unit